# Relaxed crystal structures (calculated, ±0.05 eV/atom)

Li2Sr8H2B22O43
Space group P-1 (No. 2), 77 atoms in the conventional cell
Cell: a = 6.451 Å, b = 8.417 Å, c = 14.809 Å, α = 101.37 °, β = 93.97 °, γ = 90.55 °
Sr ×2 at 0.8795 0.9284 0.7801; neighbours 9 O at 2.53–2.93 Å
Sr ×2 at 0.4874 0.6193 0.8953; neighbours 9 O at 2.48–2.81 Å
Sr ×2 at 0.9605 0.4023 0.7318; neighbours 10 O at 2.56–3.18 Å
Sr ×2 at 0.3561 0.0248 0.6190; neighbours 9 O at 2.51–2.80 Å
Li ×2 at 0.3529 0.6851 0.4738; neighbours 5 O at 1.90–2.46 Å
B ×2 at 0.4729 0.2755 0.8202; neighbours 4 O at 1.43–1.55 Å
B ×2 at 0.2361 0.3437 0.5412; neighbours 3 O at 1.34–1.39 Å
B ×2 at 0.6762 0.6474 0.6208; neighbours 4 O at 1.44–1.49 Å
B ×2 at 0.7910 0.2925 0.9363; neighbours 3 O at 1.35–1.39 Å
B ×2 at 0.0395 0.6803 0.5774; neighbours 3 O at 1.35–1.40 Å
B ×2 at 0.3596 0.7325 0.6967; neighbours 4 O at 1.43–1.56 Å
B ×2 at 0.9406 0.6814 0.9383; neighbours 3 O at 1.33–1.41 Å
B ×2 at 0.1579 0.2372 0.8967; neighbours 4 O at 1.44–1.52 Å
B ×2 at 0.4639 0.4461 0.6900; neighbours 4 O at 1.45–1.53 Å
B ×2 at 0.3682 0.9917 0.8273; neighbours 4 O at 1.45–1.52 Å
B ×2 at 0.8791 0.0675 0.5750; neighbours 3 O at 1.35–1.43 Å
H ×2 at 0.5688 0.9893 0.9404; neighbours 1 O at 0.96 Å
O ×2 at 0.8800 0.6574 0.8492; neighbours 1 B at 1.33 Å, 3 Sr at 2.56–2.70 Å
O ×2 at 0.9278 0.2497 0.8709; neighbours 2 B at 1.35–1.52 Å, 2 Sr at 2.65–2.78 Å
O ×2 at 0.5718 0.7740 0.6794; neighbours 2 B at 1.44–1.46 Å, 2 Sr at 2.58–2.80 Å
O ×2 at 0.9729 0.0902 0.6612; neighbours 1 B at 1.35 Å, 3 Sr at 2.53–2.63 Å
O ×2 at 0.5642 0.3684 0.7600; neighbours 2 B at 1.45 Å, 2 Sr at 2.64–2.69 Å
O ×2 at 0.6267 0.6576 0.5230; neighbours 2 B at 1.34–1.48 Å, 1 Li at 1.90 Å
O ×2 at 0.9038 0.6769 0.6427; neighbours 2 B at 1.35–1.49 Å, 2 Sr at 2.65–2.89 Å
O ×2 at 0.2622 0.3271 0.8382; neighbours 2 B at 1.45 Å, 2 Sr at 2.58–2.80 Å
O ×2 at 0.2673 0.8660 0.7543; neighbours 2 B at 1.43–1.47 Å, 2 Sr at 2.60–2.71 Å
O ×2 at 0.6283 0.4858 0.6347; neighbours 2 B at 1.45 Å, 1 Li at 1.95 Å, 1 Sr at 2.67 Å
O ×2 at 0.5903 0.3252 0.9169; neighbours 2 B at 1.35–1.55 Å, 2 Sr at 2.64–2.81 Å
O ×2 at 0.0244 0.3437 0.5168; neighbours 2 B at 1.39 Å, 1 Li at 2.46 Å, 1 Sr at 3.18 Å
O ×2 at 0.2981 0.3334 0.6298; neighbours 2 B at 1.36–1.53 Å, 2 Sr at 2.60–2.74 Å
O ×2 at 0.6801 0.1038 0.5526; neighbours 1 B at 1.36 Å, 1 Li at 1.90 Å, 2 Sr at 2.51–2.55 Å
O ×2 at 0.2053 0.0680 0.8816; neighbours 2 B at 1.44 Å, 1 Sr at 2.62 Å
O ×2 at 0.2447 0.7073 0.5987; neighbours 2 B at 1.35–1.56 Å, 1 Li at 2.00 Å, 1 Sr at 2.71 Å
O ×2 at 0.8480 0.3031 0.0294; neighbours 2 B at 1.39–1.41 Å, 1 Sr at 2.53 Å
O ×2 at 0.3477 0.5857 0.7320; neighbours 2 B at 1.44–1.46 Å, 2 Sr at 2.48–2.92 Å
O ×2 at 0.8009 0.6861 0.0049; neighbours 2 B at 1.38–1.48 Å, 1 Sr at 2.49 Å
O ×2 at 0.4893 0.1046 0.7865; neighbours 2 B at 1.43–1.47 Å, 2 Sr at 2.53–2.93 Å
O ×2 at 0.5231 0.9124 0.8855; neighbours 1 H at 0.96 Å, 1 B at 1.52 Å, 2 Sr at 2.51–2.88 Å
O ×1 at 0.0000 0.0000 0.5000; neighbours 2 B at 1.43 Å, 2 Sr at 2.78 Å
Volume 786.3 Å³ per formula unit, formation energy -2.918 eV/atom

---

LiYB4H16
Space group P-42m (No. 111), 22 atoms in the conventional cell
Cell: a = 6.111 Å, c = 5.587 Å
Li ×1 at 0.5000 0.5000 0.0000; neighbours 8 H at 2.03–2.13 Å, 4 B at 2.50 Å
Y ×1 at 0.0000 0.0000 0.0000; neighbours 12 H at 2.29–2.30 Å, 4 B at 2.46 Å
B ×4 at 0.2475 0.2475 0.7821; neighbours 4 H at 1.20–1.24 Å, 1 Y at 2.46 Å, 1 Li at 2.50 Å
H ×4 at 0.2649 0.2649 0.0023; neighbours 1 B at 1.24 Å, 1 Li at 2.03 Å, 1 Y at 2.29 Å
H ×4 at 0.3682 0.3682 0.6769; neighbours 1 B at 1.20 Å, 1 Li at 2.13 Å
H ×8 at 0.2852 0.0541 0.7369; neighbours 1 B at 1.23 Å, 1 Y at 2.30 Å
Volume 208.6 Å³ per formula unit, formation energy -0.312 eV/atom